Crystal structures (computed, ±5 kJ/mol per atom)

### BaMg6Cu
Space group Amm2 (No. 38), 16 atoms in the conventional cell
Cell: a = 4.945 Å, b = 6.018 Å, c = 14.228 Å
Ba ×2 at 0.0000 0.5000 0.2078
Mg ×4 at 0.0000 0.2423 0.4413
Mg ×4 at 0.5000 0.7597 0.0745
Mg ×2 at 0.5000 0.0000 0.2930
Mg ×2 at 0.5000 0.5000 0.3772
Cu ×2 at 0.0000 0.0000 0.0913
Volume 211.7 Å³ per formula unit, formation energy 60 kJ/mol

### C3H8N2O
Space group P2_1/c (No. 14), 56 atoms in the conventional cell
Cell: a = 8.353 Å, b = 5.923 Å, c = 10.303 Å, β = 122.48 °
H ×4 at 0.2901 0.2693 0.5503
H ×4 at 0.3368 0.9505 0.8782
H ×4 at 0.9772 0.0468 0.8789
H ×4 at 0.2948 0.0180 0.4587
H ×4 at 0.4503 0.3279 0.3443
H ×4 at 0.7971 0.8121 0.2319
H ×4 at 0.5016 0.3930 0.1332
H ×4 at 0.8750 0.2545 0.2311
C ×4 at 0.3468 0.4020 0.0690
C ×4 at 0.6805 0.9255 0.2062
C ×4 at 0.8246 0.2837 0.9080
N ×4 at 0.2872 0.9680 0.6550
N ×4 at 0.8901 0.1821 0.8281
O ×4 at 0.1386 0.7965 0.9662
Volume 107.5 Å³ per formula unit, formation energy -438 kJ/mol

* * *

NdIrSb
Space group Pnma (No. 62), 12 atoms in the conventional cell
Cell: a = 7.291 Å, b = 4.559 Å, c = 7.833 Å
Nd ×4 at 0.5132 0.2500 0.3054; neighbours 6 Ir at 3.02–3.47 Å, 6 Sb at 3.17–3.31 Å, 6 Nd at 3.75–4.56 Å
Sb ×4 at 0.6784 0.2500 0.9130; neighbours 4 Ir at 2.67–2.79 Å, 6 Nd at 3.17–3.31 Å
Ir ×4 at 0.7955 0.2500 0.5883; neighbours 4 Sb at 2.67–2.79 Å, 6 Nd at 3.02–3.47 Å
Volume 65.1 Å³ per formula unit, formation energy -291 kJ/mol

MgSn
Space group Cmmm (No. 65), 4 atoms in the conventional cell
Cell: a = 4.648 Å, b = 4.688 Å, c = 4.240 Å
Mg ×2 at 0.0000 0.0000 0.0000; neighbours 8 Sn at 3.15–3.16 Å, 4 Mg at 3.30 Å
Sn ×2 at 0.0000 0.5000 0.5000; neighbours 8 Mg at 3.15–3.16 Å, 4 Sn at 3.30 Å
Volume 46.2 Å³ per formula unit, formation energy -27 kJ/mol

Na3H5C4O8
Space group P1 (No. 1), 20 atoms in the conventional cell
Cell: a = 3.432 Å, b = 8.323 Å, c = 8.376 Å, α = 66.40 °, β = 80.18 °, γ = 85.72 °
Na ×1 at 0.2758 0.8324 0.4622; neighbours 6 O at 2.32–2.47 Å
Na ×1 at 0.9979 0.9944 0.0056; neighbours 6 O at 2.34–2.50 Å
Na ×1 at 0.7287 0.1709 0.5237; neighbours 6 O at 2.34–2.48 Å
H ×1 at 0.9045 0.3771 0.8447; neighbours 1 C at 1.09 Å
H ×1 at 0.5224 0.3560 0.1442; neighbours 1 C at 1.11 Å
H ×1 at 0.0956 0.6171 0.1595; neighbours 1 C at 1.10 Å
H ×1 at 0.4703 0.6527 0.8528; neighbours 1 C at 1.11 Å
H ×1 at 0.4787 0.4974 0.5236; neighbours 1 O at 1.06 Å
C ×1 at 0.8973 0.6208 0.2754; neighbours 1 H at 1.10 Å, 2 O at 1.25–1.27 Å
C ×1 at 0.5782 0.7881 0.8081; neighbours 1 H at 1.11 Å, 2 O at 1.25 Å
C ×1 at 0.1043 0.3687 0.7321; neighbours 1 H at 1.09 Å, 2 O at 1.23–1.30 Å
C ×1 at 0.4219 0.2206 0.1820; neighbours 1 H at 1.11 Å, 2 O at 1.25 Å
O ×1 at 0.1358 0.2335 0.7053; neighbours 1 C at 1.23 Å, 3 Na at 2.45–2.50 Å
O ×1 at 0.8626 0.7618 0.2966; neighbours 1 C at 1.25 Å, 3 Na at 2.39–2.42 Å
O ×1 at 0.7031 0.8641 0.6460; neighbours 1 C at 1.26 Å, 3 Na at 2.34–2.40 Å
O ×1 at 0.4404 0.1662 0.0616; neighbours 1 C at 1.25 Å, 2 Na at 2.38–2.40 Å
O ×1 at 0.3019 0.1365 0.3432; neighbours 1 C at 1.26 Å, 3 Na at 2.32–2.38 Å
O ×1 at 0.7209 0.4797 0.3776; neighbours 1 C at 1.27 Å, 1 Na at 2.36 Å
O ×1 at 0.5622 0.8500 0.9224; neighbours 1 C at 1.25 Å, 2 Na at 2.34–2.35 Å
O ×1 at 0.2975 0.5119 0.6334; neighbours 1 H at 1.06 Å, 1 C at 1.30 Å, 1 Na at 2.47 Å
Volume 216.0 Å³ per formula unit, formation energy -2534 kJ/mol

CdRh2O4
Space group Fd-3m (No. 227), 56 atoms in the conventional cell, origin choice 2
Cell: a = 8.733 Å
Cd ×8 at 0.6250 0.6250 0.1250; neighbours 4 O at 2.15 Å
Rh ×16 at 0.2500 0.7500 0.0000; neighbours 6 O at 2.04 Å
O ×32 at 0.5174 0.0174 0.2326; neighbours 3 Rh at 2.04 Å, 1 Cd at 2.15 Å
Volume 83.3 Å³ per formula unit, formation energy -715 kJ/mol
Same arrangement of atoms: MnCr2S4, CdCo2O4, NiGa2O4, CdTm2Se4